# Relaxed crystal structure (calculated, ±5 kJ/mol per atom)

Ti3Ge
Space group Fm-3m (No. 225), 16 atoms in the conventional cell
Cell: a = 6.327 Å
Ti ×8 at 0.2500 0.2500 0.2500
Ti ×4 at 0.5000 0.0000 0.0000
Ge ×4 at 0.0000 0.5000 0.5000
Volume 63.3 Å³ per formula unit, formation energy −101 kJ/mol
Same arrangement of atoms: TaW3, Sr3W, PmCd3, MgTa3

---

# Relaxed crystal structures (±0.05 eV per atom)

### BaPd2P4
Space group I4/mmm (No. 139), 14 atoms in the conventional cell
Cell: a = 6.810 Å, c = 5.912 Å
Ba ×2 at 0.0000 0.0000 0.0000
P ×8 at 0.5000 0.2738 0.0000
Pd ×4 at 0.0000 0.5000 0.2500
Volume 137.1 Å³ per formula unit, formation energy -4.98 eV per formula unit
Same arrangement of atoms: BaNi2P4

### BeGeAs2
Space group I-42d (No. 122), 16 atoms in the conventional cell
Cell: a = 5.370 Å, c = 10.775 Å
Be ×4 at 0.0000 0.5000 0.2500
Ge ×4 at 0.0000 0.0000 0.5000
As ×8 at 0.7207 0.2500 0.6250
Volume 77.7 Å³ per formula unit, formation energy -1.09 eV per formula unit
Same arrangement of atoms: MnAlN2, AgInTe2, GaFeN2, ZnSiAs2

### LuNiPb
Space group P-62m (No. 189), 9 atoms in the conventional cell
Cell: a = 7.334 Å, c = 3.744 Å
Lu ×3 at 0.6007 0.0000 0.5000
Ni ×2 at 0.3333 0.6667 0.0000
Ni ×1 at 0.0000 0.0000 0.5000
Pb ×3 at 0.2680 0.0000 0.0000
Volume 58.1 Å³ per formula unit, formation energy -1.66 eV per formula unit
Same arrangement of atoms: TbAuCd, TmIrSn, YbPdIn, DyPtIn

### Ba2AlInO5
Space group P6_3/mmc (No. 194), 36 atoms in the conventional cell
Cell: a = 5.822 Å, c = 19.671 Å
Ba ×4 at 0.3333 0.6667 0.3944
Ba ×2 at 0.0000 0.0000 0.5000
Ba ×2 at 0.3333 0.6667 0.7500
Al ×4 at 0.0000 0.0000 0.3370
In ×4 at 0.6667 0.3333 0.0664
O ×12 at 0.8362 0.1638 0.1336
O ×6 at 0.5000 0.5000 0.0000
O ×2 at 0.0000 0.0000 0.7500
Volume 144.4 Å³ per formula unit, formation energy -26.08 eV per formula unit

### TlMo2Cl7O2
Space group P-1 (No. 2), 24 atoms in the conventional cell
Cell: a = 6.830 Å, b = 9.080 Å, c = 9.906 Å, α = 105.13 °, β = 90.37 °, γ = 108.26 °
Tl ×2 at 0.2301 0.7595 0.9384
Mo ×2 at 0.7811 0.8560 0.2111
Mo ×2 at 0.6351 0.3767 0.5950
Cl ×2 at 0.9116 0.6128 0.6556
Cl ×2 at 0.4187 0.5920 0.1629
Cl ×2 at 0.7494 0.8386 0.9717
Cl ×2 at 0.7213 0.8117 0.4452
Cl ×2 at 0.4128 0.5971 0.6349
Cl ×2 at 0.0772 0.3565 0.8432
Cl ×2 at 0.5331 0.9906 0.2407
O ×2 at 0.2484 0.7606 0.4392
O ×2 at 0.0033 0.9907 0.7326
Volume 280.3 Å³ per formula unit, formation energy -15.24 eV per formula unit

### Cu2Ho2O5
Space group Pna2_1 (No. 33), 36 atoms in the conventional cell
Cell: a = 10.772 Å, b = 3.477 Å, c = 12.407 Å
Ho ×4 at 0.0419 0.7778 0.1690
Ho ×4 at 0.2082 0.7770 0.4977
Cu ×4 at 0.2612 0.3424 0.2820
Cu ×4 at 0.9891 0.3389 0.3851
O ×4 at 0.4240 0.7712 0.0237
O ×4 at 0.4276 0.2236 0.2349
O ×4 at 0.1248 0.6717 0.3334
O ×4 at 0.3227 0.2803 0.4325
O ×4 at 0.3259 0.7756 0.6434
Volume 116.2 Å³ per formula unit, formation energy -22.85 eV per formula unit